## Relaxed crystal structures (computed, ±1.2 kcal/mol per atom)

### Mg2H12P2O13
Space group P2_1/c (No. 14), 116 atoms in the conventional cell
Cell: a = 7.126 Å, b = 18.185 Å, c = 10.215 Å, β = 131.75 °
Mg ×2 at 0.0000 0.5000 0.5000
Mg ×2 at 0.0000 0.5000 0.0000
Mg ×4 at 0.6677 0.7565 0.9725
P ×4 at 0.5013 0.5968 0.8010
P ×4 at 0.8451 0.6046 0.1772
H ×4 at 0.4243 0.4986 0.5850
H ×4 at 0.2201 0.5107 0.3789
H ×4 at 0.7321 0.8886 0.0983
H ×4 at 0.6996 0.8344 0.2027
H ×4 at 0.3186 0.8591 0.7171
H ×4 at 0.5832 0.8714 0.7791
H ×4 at 0.9308 0.7891 0.8902
H ×4 at 0.0671 0.8281 0.0673
H ×4 at 0.9494 0.3871 0.1450
H ×4 at 0.6939 0.4271 0.0282
H ×4 at 0.3521 0.7319 0.0308
H ×4 at 0.1812 0.7649 0.8424
O ×4 at 0.8200 0.5741 0.3018
O ×4 at 0.8642 0.6883 0.1868
O ×4 at 0.5851 0.6743 0.8064
O ×4 at 0.5756 0.5846 0.9876
O ×4 at 0.0455 0.5691 0.1860
O ×4 at 0.2213 0.5862 0.6657
O ×4 at 0.6469 0.5393 0.7920
O ×4 at 0.2681 0.4789 0.4745
O ×4 at 0.7781 0.8399 0.1525
O ×4 at 0.4763 0.8346 0.7716
O ×4 at 0.9768 0.7828 0.0032
O ×4 at 0.8444 0.4204 0.0460
O ×4 at 0.3425 0.7412 0.9332
Volume 246.9 Å³ per formula unit, formation energy -1214 kcal/mol

---

### BaIn2P4O14
Space group C2/c (No. 15), 84 atoms in the conventional cell
Cell: a = 10.878 Å, b = 10.591 Å, c = 9.829 Å, β = 103.40 °
Ba ×4 at 0.2500 0.2500 0.5000
In ×4 at 0.0000 0.4450 0.7500
In ×4 at 0.5000 0.5000 0.5000
P ×8 at 0.9444 0.6913 0.9386
P ×8 at 0.7245 0.5453 0.8004
O ×8 at 0.8101 0.6707 0.8344
O ×8 at 0.9859 0.8219 0.9048
O ×8 at 0.6643 0.5158 0.9198
O ×8 at 0.6341 0.5864 0.6666
O ×8 at 0.8130 0.4380 0.7860
O ×8 at 0.9623 0.5970 0.5983
O ×8 at 0.9312 0.3189 0.5869
Volume 275.4 Å³ per formula unit, formation energy -1260 kcal/mol

---

### Li3MnVP3O12
Space group P-1 (No. 2), 40 atoms in the conventional cell
Cell: a = 6.214 Å, b = 8.477 Å, c = 8.508 Å, α = 95.85 °, β = 105.52 °, γ = 106.18 °
Li ×2 at 0.2530 0.0124 0.9591
Li ×2 at 0.7498 0.7062 0.2917
Li ×1 at 0.5000 0.5000 0.5000
Li ×1 at 0.0000 0.5000 0.5000
Mn ×2 at 0.3765 0.9454 0.6334
V ×2 at 0.8652 0.6202 0.9460
P ×2 at 0.2493 0.7120 0.2959
P ×2 at 0.8656 0.8591 0.6646
P ×2 at 0.3720 0.6660 0.8742
O ×2 at 0.1025 0.9852 0.6668
O ×2 at 0.6790 0.9506 0.6176
O ×2 at 0.0308 0.7366 0.1812
O ×2 at 0.4775 0.8224 0.2720
O ×2 at 0.4026 0.8509 0.8623
O ×2 at 0.2352 0.7411 0.4739
O ×2 at 0.9039 0.8347 0.8469
O ×2 at 0.7912 0.7011 0.5387
O ×2 at 0.1797 0.6012 0.9600
O ×2 at 0.6028 0.6651 0.9986
O ×2 at 0.2580 0.5317 0.2674
O ×2 at 0.3041 0.5498 0.7110
Volume 203.5 Å³ per formula unit, formation energy -1175 kcal/mol

---

### Sr3Y2N4
Space group C2/c (No. 15), 36 atoms in the conventional cell
Cell: a = 11.102 Å, b = 10.522 Å, c = 6.394 Å, β = 92.57 °
Sr ×8 at 0.6111 0.3115 0.0740
Sr ×4 at 0.5000 0.0920 0.7500
Y ×8 at 0.2663 0.8927 0.5919
N ×8 at 0.6072 0.2652 0.5010
N ×8 at 0.3118 0.9191 0.9399
Volume 186.5 Å³ per formula unit, formation energy -210 kcal/mol

---

### Li8Mn7FeB8O24
Space group P1 (No. 1), 48 atoms in the conventional cell
Cell: a = 5.171 Å, b = 5.879 Å, c = 15.980 Å, α = 81.29 °, β = 88.97 °, γ = 89.43 °
Li ×1 at 0.8452 0.0692 0.3865
Li ×1 at 0.1548 0.4302 0.1120
Li ×1 at 0.6531 0.1831 0.8617
Li ×1 at 0.3448 0.3175 0.6389
Li ×1 at 0.6548 0.6866 0.3594
Li ×1 at 0.3481 0.8139 0.1394
Li ×1 at 0.8445 0.5664 0.8899
Li ×1 at 0.1527 0.9341 0.6110
Mn ×1 at 0.6711 0.2777 0.0416
Mn ×1 at 0.1692 0.0298 0.7902
Mn ×1 at 0.3292 0.2224 0.4601
Mn ×1 at 0.1709 0.5290 0.2899
Mn ×1 at 0.8278 0.4704 0.7100
Mn ×1 at 0.6701 0.7812 0.5393
Mn ×1 at 0.3289 0.7184 0.9604
Fe ×1 at 0.8390 0.9678 0.2092
B ×1 at 0.3298 0.0378 0.2954
B ×1 at 0.8281 0.2873 0.5465
B ×1 at 0.6735 0.4607 0.2037
B ×1 at 0.1708 0.2130 0.9534
B ×1 at 0.8298 0.7844 0.0490
B ×1 at 0.3275 0.5358 0.7975
B ×1 at 0.1706 0.7170 0.4521
B ×1 at 0.6697 0.9646 0.7027
O ×1 at 0.5901 0.0155 0.3070
O ×1 at 0.1805 0.1694 0.3433
O ×1 at 0.7143 0.1676 0.4890
O ×1 at 0.2874 0.3331 0.0103
O ×1 at 0.7850 0.0850 0.7598
O ×1 at 0.8259 0.3255 0.1578
O ×1 at 0.3228 0.0790 0.9070
O ×1 at 0.0878 0.2670 0.5615
O ×1 at 0.4134 0.4829 0.1887
O ×1 at 0.9106 0.2340 0.9393
O ×1 at 0.6744 0.4205 0.5928
O ×1 at 0.2125 0.4157 0.7403
O ×1 at 0.7880 0.5825 0.2602
O ×1 at 0.3240 0.5831 0.4060
O ×1 at 0.0901 0.7636 0.0624
O ×1 at 0.5875 0.5156 0.8121
O ×1 at 0.9107 0.7373 0.4375
O ×1 at 0.6793 0.9178 0.0964
O ×1 at 0.1743 0.6694 0.8437
O ×1 at 0.2070 0.9190 0.2388
O ×1 at 0.7125 0.6660 0.9918
O ×1 at 0.2857 0.8366 0.5094
O ×1 at 0.8225 0.8308 0.6564
O ×1 at 0.4097 0.9850 0.6884
Volume 480.1 Å³ per formula unit, formation energy -2717 kcal/mol

---

### Li3Co3Ge6O16
Space group P2_1 (No. 4), 56 atoms in the conventional cell
Cell: a = 8.220 Å, b = 8.220 Å, c = 8.220 Å, β = 90.68 °
Li ×2 at 0.2530 0.9963 0.4965
Li ×2 at 0.6223 0.1270 0.3783
Li ×2 at 0.1263 0.8760 0.1295
Co ×2 at 0.4931 0.7555 0.2574
Co ×2 at 0.9728 0.2205 0.2223
Co ×2 at 0.2205 0.5297 0.9710
Ge ×2 at 0.8786 0.8679 0.3840
Ge ×2 at 0.3726 0.3722 0.3715
Ge ×2 at 0.1223 0.6235 0.3768
Ge ×2 at 0.8702 0.6242 0.1330
Ge ×2 at 0.6168 0.3801 0.1292
Ge ×2 at 0.3739 0.1287 0.1268
O ×2 at 0.3468 0.6046 0.3696
O ×2 at 0.8841 0.6331 0.3675
O ×2 at 0.3689 0.1451 0.3472
O ×2 at 0.8777 0.0919 0.3978
O ×2 at 0.6450 0.8678 0.4039
O ×2 at 0.1052 0.8458 0.3836
O ×2 at 0.5947 0.3838 0.3550
O ×2 at 0.1354 0.3834 0.3819
O ×2 at 0.3831 0.9040 0.1039
O ×2 at 0.6313 0.6161 0.1156
O ×2 at 0.8660 0.8508 0.1587
O ×2 at 0.0938 0.6197 0.1491
O ×2 at 0.3810 0.3679 0.1319
O ×2 at 0.6007 0.1566 0.1195
O ×2 at 0.8409 0.3983 0.1319
O ×2 at 0.1490 0.1293 0.0912
Volume 277.7 Å³ per formula unit, formation energy -1225 kcal/mol

## Crystal structures of Mg3H16P2O16 (±6 kcal/mol)

A) C2/m, 293.8 Å³ per formula unit, relative energy 0.1 kcal/mol; a = 9.987 Å, b = 13.166 Å, c = 4.628 Å, β = 105.1 °
   Mg: 6 O at 2.01–2.11 Å
   P: 4 O at 1.53–1.56 Å
   H: 1 O at 0.97–0.99 Å
   O: 0 to 2 H at 0.97–0.99 Å, 1 to 2 Mg at 2.01–2.11 Å, 0 to 1 P at 1.53–1.56 Å
B) C2/c, 307.7 Å³ per formula unit, relative energy 0.0 kcal/mol; a = 4.635 Å, b = 27.480 Å, c = 9.882 Å, β = 102.1 °
   Mg: 6 O at 2.02–2.12 Å
   P: 4 O at 1.53–1.55 Å
   H: 1 O at 0.97–0.99 Å
   O: 0 to 2 H at 0.97–0.99 Å, 1 to 2 Mg at 2.02–2.12 Å, 0 to 1 P at 1.53–1.55 Å

## Crystal structures of Mg2HPO5 (±1.4 kcal/mol)

1) P2_1/c, 87.9 Å³ per formula unit, energy above the lowest 0.0 kcal/mol; a = 9.616 Å, b = 12.808 Å, c = 12.041 Å, β = 108.5 °
   Mg: 5 to 6 O at 1.97–2.25 Å
   P: 4 O at 1.53–1.55 Å
   H: 1 O at 0.96 Å
   O: 0 to 1 P at 1.53–1.55 Å, 2 to 3 Mg at 1.97–2.25 Å, 0 to 1 H at 0.96 Å

2) Pnma, 92.3 Å³ per formula unit, energy above the lowest 0.6 kcal/mol; a = 8.211 Å, b = 6.107 Å, c = 7.363 Å
   Mg: 5 to 6 O at 1.91–2.15 Å
   P: 4 O at 1.50–1.56 Å
   H: 1 O at 0.96 Å
   O: 0 to 1 H at 0.96 Å, 1 to 3 Mg at 1.91–2.15 Å, 0 to 1 P at 1.50–1.56 Å

3) P31m, 85.8 Å³ per formula unit, energy above the lowest 82.3 kcal/mol; a = 11.355 Å, c = 4.612 Å
   Mg: 6 O at 2.00–2.34 Å
   P: 1 to 4 O at 1.53–1.55 Å, 0 to 3 H at 1.36 Å
   H: 0 to 1 O at 0.97 Å, 0 to 1 P at 1.36 Å
   O: 0 to 1 O at 1.54 Å, 0 to 4 Mg at 2.00–2.34 Å, 0 to 1 P at 1.53–1.55 Å, 0 to 1 H at 0.97 Å

4) P1, 86.6 Å³ per formula unit, energy above the lowest 76.9 kcal/mol; a = 4.721 Å, b = 11.274 Å, c = 11.274 Å, α = 119.9 °, β = 91.3 °, γ = 91.2 °
   Mg: 5 to 6 O at 1.99–2.33 Å
   P: 2 to 4 O at 1.53–1.87 Å, 0 to 3 H at 1.38–1.48 Å
   H: 0 to 1 O at 0.97 Å, 0 to 1 P at 1.38–1.48 Å
   O: 0 to 1 O at 1.47–1.55 Å, 0 to 4 Mg at 1.99–2.33 Å, 0 to 1 P at 1.53–1.87 Å, 0 to 1 H at 0.97 Å

## Mixtures of solids and their lowest-energy products at 0 K

2 H2S + U ⟶ 2 H2 + US2
Formation energies (kcal/mol): H2S −13.2; U 0.0; H2 0.0; US2 −126.7.
ΔE = 2×(0.0) + 1×(−126.7) − 2×(−13.2) − 1×(0.0) ≈ −100 ± 14 kcal/mol

5 NiI2 + 11 GeI2 ⟶ 8 GeI4 + Ni5Ge3
Formation energies (kcal/mol): NiI2 −23.41; GeI2 −21.36; GeI4 −38.19; Ni5Ge3 −66.19.
ΔE = 8×(−38.19) + 1×(−66.19) − 5×(−23.41) − 11×(−21.36) ≈ −20 ± 7 kcal/mol

SrO + Rh: no products of lower energy found

ReS2 + H2S: no products of lower energy found

SrSe + Hf: no products of lower energy found

PF5 + LuF3: no products of lower energy found

LiI + Ti: no products of lower energy found

SbI3 + TlI3: no products of lower energy found

## Relaxed crystal structures (±0.05 eV per atom)

MgH12S2O9
Space group Pnma (No. 62), 96 atoms in the conventional cell
Cell: a = 9.243 Å, b = 14.432 Å, c = 6.823 Å
Mg ×4 at 0.5000 0.5000 0.0000; neighbours 6 O at 2.03–2.11 Å
H ×8 at 0.3784 0.6103 0.2688; neighbours 1 O at 0.98 Å
H ×8 at 0.3092 0.6321 0.0661; neighbours 1 O at 0.98 Å
H ×8 at 0.6202 0.6610 0.0712; neighbours 1 O at 0.98 Å
H ×8 at 0.6540 0.6465 0.8510; neighbours 1 O at 0.97 Å
H ×8 at 0.4178 0.5770 0.6511; neighbours 1 O at 0.97 Å
H ×8 at 0.3152 0.4925 0.6967; neighbours 1 O at 0.97 Å
S ×4 at 0.5391 0.7500 0.4385; neighbours 3 O at 1.47 Å, 1 S at 2.02 Å
S ×4 at 0.7154 0.7500 0.6123; neighbours 1 S at 2.02 Å
O ×8 at 0.4545 0.6660 0.4764; neighbours 1 S at 1.47 Å
O ×4 at 0.5899 0.7500 0.2337; neighbours 1 S at 1.47 Å
O ×8 at 0.3443 0.5811 0.1476; neighbours 2 H at 0.98 Å, 1 Mg at 2.11 Å
O ×8 at 0.6293 0.6132 0.9704; neighbours 2 H at 0.97 Å, 1 Mg at 2.03 Å
O ×8 at 0.4005 0.5258 0.7408; neighbours 2 H at 0.97 Å, 1 Mg at 2.03 Å
Volume 227.5 Å³ per formula unit, formation energy -31.27 eV per formula unit

Lu2TcAl
Space group Fm-3m (No. 225), 16 atoms in the conventional cell
Cell: a = 6.847 Å
Lu ×8 at 0.2500 0.7500 0.2500; neighbours 4 Tc at 2.96 Å, 4 Al at 2.96 Å, 6 Lu at 3.42 Å
Al ×4 at 0.0000 0.0000 0.0000; neighbours 8 Lu at 2.96 Å
Tc ×4 at 0.5000 0.0000 0.0000; neighbours 8 Lu at 2.96 Å
Volume 80.2 Å³ per formula unit, formation energy -0.92 eV per formula unit

LaS
Space group Pm-3m (No. 221), 2 atoms in the conventional cell
Cell: a = 3.550 Å
La ×1 at 0.0000 0.0000 0.0000; neighbours 8 S at 3.07 Å
S ×1 at 0.5000 0.5000 0.5000; neighbours 8 La at 3.07 Å
Volume 44.7 Å³ per formula unit, formation energy -4.23 eV per formula unit

LiMnF4
Space group Pc (No. 7), 48 atoms in the conventional cell
Cell: a = 7.474 Å, b = 10.325 Å, c = 10.556 Å, β = 134.88 °
Li ×2 at 0.6450 0.7916 0.7602; neighbours 5 F at 1.86–2.03 Å
Li ×2 at 0.2211 0.7581 0.2190; neighbours 4 F at 1.89–1.98 Å
Li ×2 at 0.1167 0.2932 0.9993; neighbours 5 F at 1.87–2.03 Å
Li ×2 at 0.4005 0.2527 0.4270; neighbours 4 F at 1.88–1.96 Å
Mn ×2 at 0.1377 0.0205 0.5020; neighbours 6 F at 1.81–2.17 Å
Mn ×2 at 0.1140 0.5015 0.2495; neighbours 6 F at 1.83–2.20 Å
Mn ×2 at 0.6226 0.4777 0.7523; neighbours 6 F at 1.80–2.16 Å
Mn ×2 at 0.6479 0.0083 0.0106; neighbours 6 F at 1.79–2.24 Å
F ×2 at 0.9137 0.5517 0.7811; neighbours 2 Mn at 1.83–2.12 Å
F ×2 at 0.3216 0.5779 0.2282; neighbours 2 Mn at 1.89–2.16 Å, 1 Li at 1.98 Å
F ×2 at 0.8977 0.0479 0.9891; neighbours 2 Mn at 1.84–2.07 Å
F ×2 at 0.3725 0.0880 0.5043; neighbours 2 Mn at 1.87–2.24 Å, 1 Li at 1.96 Å
F ×2 at 0.2899 0.8638 0.5704; neighbours 1 Mn at 1.81 Å, 2 Li at 1.87–2.03 Å
F ×2 at 0.7636 0.3199 0.8324; neighbours 1 Mn at 1.80 Å, 1 Li at 1.89 Å
F ×2 at 0.1501 0.3373 0.2018; neighbours 1 Mn at 1.84 Å, 2 Li at 1.91–2.02 Å
F ×2 at 0.6094 0.8436 0.9230; neighbours 1 Mn at 1.86 Å, 2 Li at 1.88–1.99 Å
F ×2 at 0.4319 0.4215 0.5171; neighbours 2 Mn at 1.88–2.20 Å, 1 Li at 1.92 Å
F ×2 at 0.9128 0.9517 0.2406; neighbours 2 Mn at 1.84–2.10 Å
F ×2 at 0.3734 0.0743 0.7793; neighbours 2 Mn at 1.89–2.17 Å, 1 Li at 1.92 Å
F ×2 at 0.8053 0.5383 0.9813; neighbours 2 Mn at 1.86–2.07 Å
F ×2 at 0.0163 0.1850 0.4707; neighbours 1 Mn at 1.84 Å, 2 Li at 1.97–2.00 Å
F ×2 at 0.4697 0.6354 0.6646; neighbours 1 Mn at 1.82 Å, 2 Li at 1.86–2.01 Å
F ×2 at 0.1018 0.6681 0.3038; neighbours 1 Mn at 1.84 Å, 2 Li at 1.89–2.03 Å
F ×2 at 0.6703 0.1631 0.0979; neighbours 1 Mn at 1.79 Å, 1 Li at 1.91 Å
Volume 72.2 Å³ per formula unit, formation energy -17.26 eV per formula unit

## AHSO5 in P2_1/c (No. 14): A = Tb, Dy, Ho, Er and Tm (±1.2 kcal/mol per atom)

| compound | a (Å) | b (Å) | c (Å) | β (°) | volume per formula unit (Å³) | formation energy (kcal/mol) |
| --- | --- | --- | --- | --- | --- | --- |
| TbHSO5 | 7.990 | 10.853 | 11.059 | 132.6 | 88.2 | -438 |
| DyHSO5 | 7.960 | 10.847 | 11.009 | 132.5 | 87.5 | -439 |
| HoHSO5 | 7.932 | 10.833 | 10.949 | 132.5 | 86.6 | -440 |
| ErHSO5 | 7.907 | 10.819 | 10.901 | 132.5 | 85.9 | -441 |
| TmHSO5 | 7.880 | 10.797 | 10.852 | 132.5 | 85.2 | -440 |

## Mixtures of solids and their lowest-energy products at 0 K

3 H2S + 2 Gd -> 3 H2 + Gd2S3   -236 ± 13 kcal/mol
HoI3 + NiI2: no products of lower energy found
GaBr3 + Ho -> Ga + HoBr3   -99 ± 2 kcal/mol
HoN + PrN: no products of lower energy found
HBr + TlBr: no products of lower energy found
15 GeS2 + 32 Ir -> 3 Ir4Ge5 + 10 Ir2S3   -273 ± 30 kcal/mol
NdN + Li: no products of lower energy found
Hg2Cl2 + Co -> 2 Hg + CoCl2   -12 ± 2 kcal/mol
TiSe2 + ZrSe2: no products of lower energy found
PbS2 + Al2S3 -> S + PbAl2S4   -4 ± 6 kcal/mol

H2S + Pr2S3: no products of lower energy found

3 Cr2Te3 + Sn = 2 Cr3Te4 + SnTe
Formation energies (eV): Cr2Te3 -1.77; Sn 0.00; Cr3Te4 -2.39; SnTe -0.59.
ΔE = 2×(-2.39) + 1×(-0.59) − 3×(-1.77) − 1×(0.00) = -0.06 ± 0.6 eV

## L2H16S3O20 in C2/c (No. 15): L = Nd, Eu, Tb, Dy, Ho, Er, Tm and Lu (±0.05 eV/atom)

| compound | a (Å) | b (Å) | c (Å) | β (°) | L–O distance (Å) | formation energy (eV/atom) |
| --- | --- | --- | --- | --- | --- | --- |
| Nd2H16S3O20 | 13.545 | 6.819 | 18.259 | 102.8 | 2.37 | -1.668 |
| Eu2H16S3O20 | 13.457 | 6.751 | 18.196 | 102.4 | 2.34 | -1.626 |
| Tb2H16S3O20 | 13.397 | 6.703 | 18.116 | 102.3 | 2.31 | -1.675 |
| Dy2H16S3O20 | 13.375 | 6.681 | 18.090 | 102.2 | 2.29 | -1.680 |
| Ho2H16S3O20 | 13.347 | 6.663 | 18.059 | 102.1 | 2.28 | -1.681 |
| Er2H16S3O20 | 13.327 | 6.645 | 18.031 | 102.0 | 2.27 | -1.683 |
| Tm2H16S3O20 | 13.309 | 6.627 | 17.998 | 102.0 | 2.25 | -1.681 |
| Lu2H16S3O20 | 13.266 | 6.599 | 17.950 | 101.9 | 2.23 | -1.676 |

## Crystal structures of H2S (±7 meV/atom)

1) P1, 44.7 Å³ per formula unit, energy above the lowest 9 meV/atom; a = 7.679 Å, b = 7.716 Å, c = 7.973 Å, α = 117.5 °, β = 115.4 °, γ = 93.8 °
   H: 1 S at 1.34 Å
   S: 2 H at 1.34 Å
2) Imm2, 46.4 Å³ per formula unit, energy above the lowest 16 meV/atom; a = 4.496 Å, b = 5.126 Å, c = 4.030 Å
   H: 1 S at 1.34 Å
   S: 2 H at 1.34 Å
3) Ibca, 44.0 Å³ per formula unit, energy above the lowest 4 meV/atom; a = 8.279 Å, b = 8.280 Å, c = 10.258 Å
   H: 1 S at 1.34 Å
   S: 2 H at 1.34 Å
4) Pbcm, 44.8 Å³ per formula unit, energy above the lowest 0 meV/atom; a = 4.029 Å, b = 13.310 Å, c = 6.688 Å
   H: 1 S at 1.34 Å
   S: 2 H at 1.34 Å